Relaxed crystal structures (computed, machine-learned potential, ±1.2 kcal/mol per atom)

### ZnGe3
Space group P6_3/mmc (No. 194), 8 atoms in the conventional cell
Cell: a = 5.809 Å, c = 4.891 Å
Zn ×2 at 0.6667 0.3333 0.2500; neighbours 12 Ge at 2.90–2.96 Å
Ge ×6 at 0.3349 0.1675 0.7500; neighbours 4 Zn at 2.90–2.96 Å
Volume 71.5 Å³ per formula unit, formation energy 33 kcal/mol

### ZrZn2Ge
Space group I4/mmm (No. 139), 16 atoms in the conventional cell
Cell: a = 3.951 Å, c = 17.083 Å
Zr ×4 at 0.0000 0.0000 0.1260; neighbours 8 Zn at 2.82–2.92 Å, 4 Ge at 2.90 Å, 5 Zr at 3.95–4.30 Å
Zn ×4 at 0.0000 0.0000 0.3961; neighbours 4 Zn at 2.66 Å, 4 Zr at 2.82 Å
Zn ×4 at 0.5000 0.0000 0.5000; neighbours 8 Zn at 2.66–2.79 Å, 4 Zr at 2.92 Å
Ge ×4 at 0.0000 0.5000 0.2500; neighbours 4 Ge at 2.79 Å, 4 Zr at 2.90 Å
Volume 66.7 Å³ per formula unit, formation energy -33 kcal/mol

### ZrZnGe
Space group P-62m (No. 189), 9 atoms in the conventional cell
Cell: a = 6.953 Å, c = 3.689 Å
Zr ×3 at 0.6294 0.0000 0.5000; neighbours 5 Zn at 2.58–2.87 Å, 6 Ge at 2.97–2.99 Å, 6 Zr at 3.69–3.81 Å
Zn ×2 at 0.3333 0.6667 0.0000; neighbours 3 Ge at 2.46 Å, 6 Zr at 2.87 Å
Zn ×1 at 0.0000 0.0000 0.5000; neighbours 3 Zr at 2.58 Å, 6 Ge at 2.76 Å
Ge ×3 at 0.2949 0.0000 0.0000; neighbours 4 Zn at 2.46–2.76 Å, 6 Zr at 2.97–2.99 Å
Volume 51.5 Å³ per formula unit, formation energy -28 kcal/mol

### Zr5Ge3
Space group P6_3/mcm (No. 193), 16 atoms in the conventional cell
Cell: a = 8.028 Å, c = 5.587 Å
Zr ×6 at 0.0000 0.7471 0.7500; neighbours 5 Ge at 2.75–3.00 Å, 10 Zr at 3.36–3.52 Å
Zr ×4 at 0.3333 0.6667 0.5000; neighbours 8 Zr at 2.79–3.36 Å, 6 Ge at 2.85 Å
Ge ×6 at 0.3893 0.0000 0.7500; neighbours 9 Zr at 2.75–3.00 Å
Volume 155.9 Å³ per formula unit, formation energy -166 kcal/mol

### Zr3Ge
Space group P6_3/mmc (No. 194), 8 atoms in the conventional cell
Cell: a = 6.098 Å, c = 4.976 Å
Zr ×6 at 0.3418 0.1709 0.7500; neighbours 12 Zr at 2.97–4.28 Å, 4 Ge at 3.02–3.05 Å
Ge ×2 at 0.6667 0.3333 0.2500; neighbours 12 Zr at 3.02–3.05 Å
Volume 80.1 Å³ per formula unit, formation energy -37 kcal/mol

### Zr5Ge4
Space group P4_12_12 (No. 92), 36 atoms in the conventional cell
Cell: a = 7.210 Å, c = 13.134 Å
Zr ×4 at 0.3286 0.6714 0.7500; neighbours 6 Ge at 2.76–2.88 Å, 8 Zr at 3.10–3.37 Å
Zr ×8 at 0.4989 0.8440 0.5305; neighbours 7 Ge at 2.78–3.13 Å, 11 Zr at 3.36–3.84 Å
Zr ×8 at 0.0015 0.8463 0.6226; neighbours 6 Ge at 2.65–2.84 Å, 10 Zr at 3.10–3.84 Å
Ge ×8 at 0.1413 0.7985 0.4222; neighbours 8 Zr at 2.65–3.11 Å, 1 Ge at 2.69 Å
Ge ×8 at 0.1976 0.5390 0.5661; neighbours 1 Ge at 2.69 Å, 8 Zr at 2.70–3.13 Å
Volume 170.7 Å³ per formula unit, formation energy -196 kcal/mol